Relaxed crystal structure (computed, ±0.03 eV per atom)

CaCrSi4O10
Space group P4/ncc (No. 130), 64 atoms in the conventional cell, origin choice 2
Cell: a = 7.372 Å, c = 15.084 Å
Ca ×4 at 0.7500 0.2500 0.0000; neighbours 8 O at 2.35–2.68 Å
Cr ×4 at 0.7500 0.7500 0.0791; neighbours 4 O at 1.99 Å
Si ×16 at 0.4222 0.0026 0.6473; neighbours 4 O at 1.58–1.63 Å
O ×16 at 0.5006 0.8547 0.5814; neighbours 1 Si at 1.58 Å, 1 Cr at 1.99 Å, 1 Ca at 2.35 Å
O ×16 at 0.5005 0.7953 0.3732; neighbours 2 Si at 1.62 Å, 1 Ca at 2.68 Å
O ×8 at 0.9580 0.4580 0.2500; neighbours 2 Si at 1.61 Å
Volume 204.9 Å³ per formula unit, formation energy -49.50 eV per formula unit


Relaxed crystal structures (±0.05 eV per atom)

### Mo2C
Space group Pbcn (No. 60), 12 atoms in the conventional cell
Cell: a = 4.720 Å, b = 6.028 Å, c = 5.196 Å
Mo ×8 at 0.7459 0.8773 0.5799; neighbours 3 C at 2.09–2.12 Å, 12 Mo at 2.87–3.02 Å
C ×4 at 0.0000 0.8771 0.2500; neighbours 6 Mo at 2.09–2.12 Å
Volume 37.0 Å³ per formula unit, formation energy -0.46 eV per formula unit

### Sr2MgIrO6
Space group Fm-3m (No. 225), 40 atoms in the conventional cell
Cell: a = 7.847 Å
Sr ×8 at 0.7500 0.2500 0.2500; neighbours 12 O at 2.77 Å
Mg ×4 at 0.0000 0.5000 0.5000; neighbours 6 O at 2.02 Å
Ir ×4 at 0.0000 0.5000 0.0000; neighbours 6 O at 1.91 Å
O ×24 at 0.0000 0.0000 0.7431; neighbours 1 Ir at 1.91 Å, 1 Mg at 2.02 Å, 4 Sr at 2.77 Å
Volume 120.8 Å³ per formula unit, formation energy -22.97 eV per formula unit
Same arrangement of atoms: Ca2ZrVO6, Rb2KSmCl6, K2NaScF6, Cs2NaTbF6

### TlMgV4O10
Space group Cm (No. 8), 32 atoms in the conventional cell
Cell: a = 12.145 Å, b = 3.732 Å, c = 9.990 Å, β = 121.71 °
Mg ×2 at 0.1585 0.0000 0.5266; neighbours 5 O at 1.99–2.24 Å
Tl ×2 at 0.9194 0.5000 0.5524; neighbours 7 O at 2.48–3.12 Å
V ×2 at 0.3627 0.5000 0.8290; neighbours 6 O at 1.73–2.13 Å
V ×2 at 0.6222 0.5000 0.1449; neighbours 6 O at 1.64–2.32 Å
V ×2 at 0.1796 0.0000 0.8527; neighbours 6 O at 1.69–2.12 Å
V ×2 at 0.8287 0.0000 0.1488; neighbours 6 O at 1.66–2.16 Å
O ×2 at 0.9493 0.0000 0.3357; neighbours 1 V at 1.66 Å, 1 Mg at 2.24 Å, 2 Tl at 3.02 Å
O ×2 at 0.0775 0.0000 0.6557; neighbours 1 V at 1.69 Å, 1 Mg at 1.99 Å, 2 Tl at 2.48 Å
O ×2 at 0.2223 0.5000 0.8952; neighbours 4 V at 1.92–2.16 Å
O ×2 at 0.7741 0.5000 0.1020; neighbours 4 V at 1.95–2.12 Å
O ×2 at 0.9595 0.0000 0.0783; neighbours 3 V at 1.72–2.12 Å
O ×2 at 0.3298 0.0000 0.8390; neighbours 3 V at 1.90–1.92 Å
O ×2 at 0.6600 0.0000 0.1332; neighbours 3 V at 1.94–1.97 Å
O ×2 at 0.0204 0.0000 0.8730; neighbours 3 V at 1.73–2.32 Å
O ×2 at 0.2433 0.5000 0.6123; neighbours 1 V at 1.87 Å, 2 Mg at 2.09 Å, 2 Tl at 3.12 Å
O ×2 at 0.6769 0.5000 0.3335; neighbours 1 V at 1.64 Å, 1 Mg at 2.05 Å, 1 Tl at 2.59 Å
Volume 192.6 Å³ per formula unit, formation energy -37.72 eV per formula unit

### FeS2
Space group Pnnm (No. 58), 6 atoms in the conventional cell
Cell: a = 4.418 Å, b = 5.397 Å, c = 3.374 Å
Fe ×2 at 0.0000 0.0000 0.5000; neighbours 6 S at 2.23–2.24 Å
S ×4 at 0.8003 0.3787 0.5000; neighbours 1 S at 2.20 Å, 3 Fe at 2.23–2.24 Å
Volume 40.2 Å³ per formula unit, formation energy -1.72 eV per formula unit

### Ag2Pb8Cl4O7
Space group P2_1/c (No. 14), 84 atoms in the conventional cell
Cell: a = 8.001 Å, b = 17.849 Å, c = 14.703 Å, β = 122.86 °
Ag ×4 at 0.5198 0.5508 0.3986; neighbours 4 Cl at 2.45–2.69 Å
Ag ×4 at 0.0232 0.9584 0.8930; neighbours 4 Cl at 2.47–2.67 Å
Pb ×4 at 0.6169 0.0841 0.4906; neighbours 3 O at 2.25–2.27 Å, 2 Cl at 3.16–3.19 Å
Pb ×4 at 0.1310 0.3937 0.2599; neighbours 3 O at 2.21–2.25 Å, 2 Cl at 3.39–3.50 Å
Pb ×4 at 0.8429 0.5894 0.9659; neighbours 4 O at 2.22–2.49 Å, 3 Cl at 3.45–3.48 Å
Pb ×4 at 0.8959 0.2042 0.2699; neighbours 3 O at 2.23–2.33 Å, 2 Cl at 3.09–3.12 Å
Pb ×4 at 0.1301 0.7565 0.9985; neighbours 4 O at 2.34–2.41 Å, 2 Cl at 3.37–3.39 Å
Pb ×4 at 0.6232 0.7740 0.7489; neighbours 4 O at 2.22–2.45 Å
Pb ×4 at 0.3836 0.2552 0.5016; neighbours 4 O at 2.34–2.39 Å, 2 Cl at 3.41–3.45 Å
Pb ×4 at 0.6374 0.1058 0.7584; neighbours 3 O at 2.21–2.26 Å, 2 Cl at 3.37–3.48 Å
Cl ×4 at 0.1124 0.0914 0.9916; neighbours 3 Ag at 2.58–2.67 Å, 4 Pb at 3.39–3.50 Å
Cl ×4 at 0.1639 0.0686 0.3029; neighbours 1 Ag at 2.47 Å, 3 Pb at 3.09–3.45 Å
Cl ×4 at 0.6052 0.4104 0.4768; neighbours 3 Ag at 2.61–2.69 Å, 4 Pb at 3.37–3.41 Å
Cl ×4 at 0.6882 0.4334 0.7984; neighbours 1 Ag at 2.45 Å, 4 Pb at 3.12–3.48 Å
O ×4 at 0.5103 0.8661 0.4189; neighbours 4 Pb at 2.25–2.49 Å
O ×4 at 0.4453 0.7037 0.0718; neighbours 4 Pb at 2.22–2.34 Å
O ×4 at 0.1748 0.2261 0.8139; neighbours 4 Pb at 2.24–2.41 Å
O ×4 at 0.0744 0.3009 0.9503; neighbours 4 Pb at 2.22–2.38 Å
O ×4 at 0.2957 0.7752 0.1866; neighbours 4 Pb at 2.23–2.42 Å
O ×4 at 0.6652 0.8600 0.2904; neighbours 4 Pb at 2.21–2.45 Å
O ×4 at 0.9239 0.3656 0.0834; neighbours 4 Pb at 2.25–2.47 Å
Volume 441.0 Å³ per formula unit, formation energy -22.90 eV per formula unit

### Cu4SO10
Space group P2_1/c (No. 14), 60 atoms in the conventional cell
Cell: a = 5.680 Å, b = 13.620 Å, c = 11.267 Å, β = 120.15 °
Cu ×4 at 0.8565 0.2713 0.9944; neighbours 6 O at 1.79–2.46 Å
Cu ×4 at 0.3557 0.2738 0.9947; neighbours 6 O at 1.79–2.43 Å
Cu ×4 at 0.8634 0.3451 0.2520; neighbours 5 O at 1.84–2.44 Å
Cu ×4 at 0.3623 0.3439 0.2507; neighbours 5 O at 1.85–2.38 Å
S ×4 at 0.8447 0.0894 0.2284; neighbours 4 O at 1.45–1.49 Å
O ×4 at 0.9889 0.3662 0.1305; neighbours 3 Cu at 1.85–1.88 Å
O ×4 at 0.4973 0.3686 0.1318; neighbours 3 Cu at 1.85–1.88 Å
O ×4 at 0.2314 0.3285 0.3710; neighbours 3 Cu at 1.84 Å
O ×4 at 0.7334 0.3322 0.3714; neighbours 3 Cu at 1.84 Å
O ×4 at 0.1915 0.2194 0.0793; neighbours 3 Cu at 1.79–2.38 Å
O ×4 at 0.5260 0.3266 0.9130; neighbours 2 Cu at 1.79 Å
O ×4 at 0.7597 0.1811 0.1509; neighbours 1 S at 1.46 Å, 3 Cu at 2.43 Å
O ×4 at 0.9878 0.1087 0.3744; neighbours 1 S at 1.45 Å, 2 Cu at 2.43–2.46 Å
O ×4 at 0.6133 0.0199 0.1838; neighbours 1 S at 1.49 Å
O ×4 at 0.0020 0.0263 0.1845; neighbours 1 S at 1.49 Å
Volume 188.4 Å³ per formula unit, formation energy -8.12 eV per formula unit

### CoNiSn
Space group P6_3/mmc (No. 194), 6 atoms in the conventional cell
Cell: a = 4.270 Å, c = 5.203 Å
Co ×2 at 0.0000 0.0000 0.5000; neighbours 2 Co at 2.60 Å, 6 Sn at 2.79 Å, 6 Ni at 2.79 Å
Ni ×2 at 0.6667 0.3333 0.2500; neighbours 5 Sn at 2.47–2.60 Å, 6 Co at 2.79 Å
Sn ×2 at 0.6667 0.3333 0.7500; neighbours 5 Ni at 2.47–2.60 Å, 6 Co at 2.79 Å
Volume 41.1 Å³ per formula unit, formation energy -0.33 eV per formula unit
Same arrangement of atoms: TiPdGa, LiPtGa, FeNiIn, TiMnSb

### BiSiO3
Space group Pm-3m (No. 221), 5 atoms in the conventional cell
Cell: a = 3.725 Å
Si ×1 at 0.0000 0.0000 0.0000; neighbours 6 O at 1.86 Å
Bi ×1 at 0.5000 0.5000 0.5000; neighbours 12 O at 2.63 Å
O ×3 at 0.0000 0.0000 0.5000; neighbours 2 Si at 1.86 Å, 4 Bi at 2.63 Å
Volume 51.7 Å³ per formula unit, formation energy -8.01 eV per formula unit
Same arrangement of atoms: CsGdO3, YbSiO3, TlFeF3, KLiO3